Crystal structures (calculated, ±0.05 eV/atom)

Co3Sn2
Space group Pnma (No. 62), 20 atoms in the conventional cell
Cell: a = 7.034 Å, b = 5.180 Å, c = 8.141 Å
Co ×4 at 0.4117 0.2500 0.6256
Co ×8 at 0.7327 0.0074 0.6237
Sn ×4 at 0.1008 0.2500 0.1458
Sn ×4 at 0.0592 0.2500 0.5935
Volume 74.2 Å³ per formula unit, formation energy -0.070 eV/atom

Cu2InGaSe4
Space group I-4 (No. 82), 16 atoms in the conventional cell
Cell: a = 5.681 Å, c = 11.303 Å
In ×2 at 0.0000 0.5000 0.2500
Ga ×2 at 0.5000 0.5000 0.5000
Cu ×2 at 0.0000 0.0000 0.5000
Cu ×2 at 0.0000 0.5000 0.7500
Se ×8 at 0.7365 0.2386 0.3805
Volume 182.4 Å³ per formula unit, formation energy -0.620 eV/atom
Same arrangement of atoms: Cu2AlInSe4, FeCu2InTe4, Cu2NiSnSe4

BeGa2O4
Space group P3_2 (No. 145), 42 atoms in the conventional cell
Cell: a = 7.733 Å, c = 8.903 Å
Be ×3 at 0.5569 0.4971 0.5785
Be ×3 at 0.7288 0.8935 0.0867
Ga ×3 at 0.5896 0.5020 0.9143
Ga ×3 at 0.5597 0.4891 0.2600
Ga ×3 at 0.7461 0.8969 0.7525
Ga ×3 at 0.7424 0.9157 0.4065
O ×3 at 0.6402 0.6431 0.4296
O ×3 at 0.6413 0.6465 0.0886
O ×3 at 0.6145 0.6250 0.7349
O ×3 at 0.6434 0.3054 0.2486
O ×3 at 0.6592 0.9464 0.9289
O ×3 at 0.6598 0.9737 0.2325
O ×3 at 0.6778 0.9926 0.5861
O ×3 at 0.9729 0.9878 0.0843
Volume 76.8 Å³ per formula unit, formation energy -2.505 eV/atom

HfSO
Space group P2_13 (No. 198), 12 atoms in the conventional cell
Cell: a = 5.656 Å
Hf ×4 at 0.6806 0.8194 0.1806
S ×4 at 0.9176 0.4176 0.0824
O ×4 at 0.4051 0.5949 0.0949
Volume 45.2 Å³ per formula unit, formation energy -2.849 eV/atom

CaYbCd2
Space group Fm-3m (No. 225), 16 atoms in the conventional cell
Cell: a = 7.589 Å
Ca ×4 at 0.0000 0.0000 0.5000
Yb ×4 at 0.5000 0.0000 0.5000
Cd ×8 at 0.7500 0.7500 0.7500
Volume 109.3 Å³ per formula unit, formation energy -0.309 eV/atom
Same arrangement of atoms: LiPrTl2, YErAl2, Be2PdAu, YAu2In

DyCuGa
Space group C2/m (No. 12), 12 atoms in the conventional cell
Cell: a = 9.955 Å, b = 4.318 Å, c = 6.998 Å, β = 132.04 °
Dy ×4 at 0.9592 0.5000 0.7028
Ga ×4 at 0.8335 0.0000 0.8873
Cu ×4 at 0.6659 0.5000 0.7166
Volume 55.8 Å³ per formula unit, formation energy -0.558 eV/atom

Crystal structures (±0.7 kcal/mol per atom)

CoNi2S4
Space group P2/m (No. 10), 7 atoms in the conventional cell
Cell: a = 5.234 Å, b = 3.349 Å, c = 5.830 Å, β = 92.69 °
Co ×1 at 0.5000 0.0000 0.5000
Ni ×1 at 0.5000 0.5000 0.0000
Ni ×1 at 0.0000 0.0000 0.5000
S ×2 at 0.7465 0.5000 0.6682
S ×2 at 0.7211 0.0000 0.1775
Volume 102.1 Å³ per formula unit, formation energy -70 kcal/mol

SrCa7Mn6Ti2O23
Space group P1 (No. 1), 156 atoms in the conventional cell
Cell: a = 10.673 Å, b = 10.680 Å, c = 15.162 Å, α = 89.99 °, β = 90.00 °, γ = 89.71 °
Sr: neighbours 8 to 12 O at 2.36–3.20 Å
Ca: neighbours 8 to 12 O at 2.26–3.15 Å
Ti: neighbours 4 to 6 O at 1.76–2.22 Å
Mn: neighbours 4 to 6 O at 1.79–2.38 Å
O: neighbours 0 to 2 Ti at 1.76–2.22 Å, 0 to 4 Ca at 2.26–3.15 Å, 0 to 3 Sr at 2.36–3.20 Å, 0 to 2 Mn at 1.79–2.38 Å
Volume 432.1 Å³ per formula unit, formation energy -2488 kcal/mol

Mg14CuHfO16
Space group Pmmm (No. 47), 32 atoms in the conventional cell
Cell: a = 4.220 Å, b = 8.513 Å, c = 8.531 Å
Hf ×1 at 0.5000 0.5000 0.5000
Mg ×1 at 0.5000 0.0000 0.0000
Mg ×1 at 0.5000 0.0000 0.5000
Mg ×2 at 0.0000 0.5000 0.2338
Mg ×2 at 0.0000 0.0000 0.2477
Mg ×2 at 0.0000 0.7491 0.0000
Mg ×2 at 0.0000 0.7567 0.5000
Mg ×4 at 0.5000 0.7551 0.2406
Cu ×1 at 0.5000 0.5000 0.0000
O ×2 at 0.5000 0.7662 0.0000
O ×2 at 0.5000 0.7582 0.5000
O ×4 at 0.0000 0.7484 0.2503
O ×1 at 0.0000 0.5000 0.0000
O ×1 at 0.0000 0.5000 0.5000
O ×1 at 0.0000 0.0000 0.0000
O ×1 at 0.0000 0.0000 0.5000
O ×2 at 0.5000 0.5000 0.2613
O ×2 at 0.5000 0.0000 0.2524
Volume 306.5 Å³ per formula unit, formation energy -2149 kcal/mol